Relaxed crystal structures (calculated, ±5 kJ/mol per atom)

### NaGa2PS2O12
Space group Cc (No. 9), 216 atoms in the conventional cell
Cell: a = 14.282 Å, b = 8.242 Å, c = 21.725 Å, β = 90.19 °
Na ×4; neighbours 7 O at 2.34–3.05 Å
Na ×4; neighbours 6 O at 2.35–2.62 Å
Na ×4; neighbours 6 O at 2.32–2.71 Å
Ga ×4; neighbours 6 O at 1.86–2.02 Å
Ga ×4; neighbours 6 O at 1.85–2.03 Å
Ga ×4; neighbours 6 O at 1.84–2.04 Å
Ga ×4; neighbours 6 O at 1.85–2.06 Å
Ga ×4; neighbours 6 O at 1.84–2.04 Å
Ga ×4; neighbours 6 O at 1.83–2.06 Å
P ×4; neighbours 4 O at 1.52–1.54 Å
P ×4; neighbours 4 O at 1.52–1.54 Å
P ×4; neighbours 4 O at 1.51–1.53 Å
S ×4; neighbours 4 O at 1.46 Å
S ×4; neighbours 4 O at 1.46 Å
S ×4; neighbours 4 O at 1.46 Å
S ×4; neighbours 4 O at 1.46 Å
S ×4; neighbours 4 O at 1.45–1.47 Å
S ×4; neighbours 4 O at 1.45–1.47 Å
O ×4; neighbours 1 P at 1.52 Å, 1 Ga at 1.86 Å
O ×4; neighbours 1 S at 1.46 Å, 1 Ga at 1.98 Å
O ×4; neighbours 1 S at 1.46 Å, 1 Ga at 1.97 Å
O ×4; neighbours 1 P at 1.52 Å, 1 Ga at 1.85 Å
O ×4; neighbours 1 S at 1.47 Å, 1 Ga at 1.97 Å
O ×4; neighbours 1 S at 1.47 Å, 1 Ga at 1.97 Å
O ×4; neighbours 1 S at 1.46 Å, 1 Ga at 1.97 Å
O ×4; neighbours 1 S at 1.47 Å, 1 Ga at 1.96 Å
O ×4; neighbours 1 P at 1.52 Å, 1 Ga at 1.84 Å
O ×4; neighbours 1 S at 1.46 Å, 1 Ga at 1.97 Å
O ×4; neighbours 1 P at 1.53 Å, 1 Ga at 1.85 Å
O ×4; neighbours 1 S at 1.46 Å, 1 Ga at 1.99 Å
O ×4; neighbours 1 S at 1.45 Å, 1 Ga at 2.00 Å
O ×4; neighbours 1 S at 1.46 Å, 1 Ga at 1.93 Å
O ×4; neighbours 1 P at 1.52 Å, 1 Ga at 1.84 Å, 1 Na at 3.05 Å
O ×4; neighbours 1 S at 1.46 Å, 1 Ga at 1.93 Å
O ×4; neighbours 1 P at 1.51 Å, 1 Ga at 1.83 Å
O ×4; neighbours 1 S at 1.45 Å, 1 Ga at 1.98 Å
O ×4; neighbours 1 S at 1.47 Å, 1 Ga at 2.02 Å, 1 Na at 2.37 Å
O ×4; neighbours 1 P at 1.53 Å, 1 Ga at 1.89 Å, 1 Na at 2.34 Å
O ×4; neighbours 1 S at 1.46 Å, 1 Ga at 2.00 Å, 1 Na at 2.59 Å
O ×4; neighbours 1 S at 1.47 Å, 1 Ga at 2.02 Å, 1 Na at 2.41 Å
O ×4; neighbours 1 S at 1.46 Å, 1 Ga at 2.03 Å, 1 Na at 2.73 Å
O ×4; neighbours 1 P at 1.54 Å, 1 Ga at 1.88 Å, 1 Na at 2.41 Å
O ×4; neighbours 1 P at 1.54 Å, 1 Ga at 1.88 Å, 1 Na at 2.38 Å
O ×4; neighbours 1 S at 1.47 Å, 1 Ga at 2.03 Å, 1 Na at 2.48 Å
O ×4; neighbours 1 S at 1.47 Å, 1 Ga at 2.04 Å, 1 Na at 2.62 Å
O ×4; neighbours 1 S at 1.47 Å, 1 Ga at 1.99 Å, 1 Na at 2.48 Å
O ×4; neighbours 1 S at 1.47 Å, 1 Ga at 2.06 Å, 1 Na at 2.41 Å
O ×4; neighbours 1 P at 1.53 Å, 1 Ga at 1.88 Å, 1 Na at 2.35 Å
O ×4; neighbours 1 S at 1.46 Å, 1 Ga at 2.04 Å, 1 Na at 2.53 Å
O ×4; neighbours 1 P at 1.53 Å, 1 Ga at 1.88 Å, 1 Na at 2.32 Å
O ×4; neighbours 1 S at 1.47 Å, 1 Ga at 1.99 Å, 1 Na at 2.56 Å
O ×4; neighbours 1 P at 1.53 Å, 1 Ga at 1.88 Å, 1 Na at 2.35 Å
O ×4; neighbours 1 S at 1.47 Å, 1 Ga at 1.98 Å, 1 Na at 2.71 Å
O ×4; neighbours 1 S at 1.47 Å, 1 Ga at 2.06 Å, 1 Na at 2.44 Å
Volume 213.1 Å³ per formula unit, formation energy -3562 kJ/mol

### Ba4Cu11Te8S2
Space group Pm (No. 6), 25 atoms in the conventional cell
Cell: a = 9.602 Å, b = 4.274 Å, c = 13.997 Å, β = 90.10 °
Ba ×1; neighbours 2 S at 3.15 Å, 6 Te at 3.45–3.67 Å, 2 Cu at 3.59–3.61 Å
Ba ×1; neighbours 2 S at 3.13 Å, 6 Te at 3.44–3.70 Å, 2 Cu at 3.56–3.72 Å
Ba ×1; neighbours 2 S at 3.11 Å, 6 Te at 3.51–3.76 Å, 4 Cu at 3.66–4.08 Å
Ba ×1; neighbours 2 S at 3.08 Å, 6 Te at 3.52–3.76 Å, 4 Cu at 3.54–4.09 Å
Cu ×1; neighbours 4 Cu at 2.56–2.70 Å, 4 Te at 2.68–2.86 Å, 2 Ba at 3.59–3.72 Å
Cu ×1; neighbours 4 Cu at 2.55–2.70 Å, 4 Te at 2.67–2.86 Å, 2 Ba at 3.56–3.71 Å
Cu ×1; neighbours 4 Te at 2.65–2.67 Å, 4 Cu at 2.81–3.06 Å, 2 Ba at 3.61–3.66 Å
Cu ×1; neighbours 4 Cu at 2.55–2.77 Å, 4 Te at 2.62–2.79 Å, 2 Ba at 3.54–3.72 Å
Cu ×1; neighbours 1 S at 2.41 Å, 4 Cu at 2.65–2.83 Å, 3 Te at 2.67–2.72 Å
Cu ×1; neighbours 1 S at 2.41 Å, 4 Cu at 2.65–2.82 Å, 3 Te at 2.67–2.71 Å
Cu ×1; neighbours 1 S at 2.35 Å, 3 Cu at 2.50–2.81 Å, 3 Te at 2.63–2.72 Å
Cu ×1; neighbours 1 S at 2.40 Å, 3 Cu at 2.60–2.77 Å, 3 Te at 2.63–2.76 Å
Cu ×1; neighbours 6 Cu at 2.50–3.06 Å, 3 Te at 2.69–2.78 Å
Cu ×1; neighbours 5 Cu at 2.56–2.83 Å, 3 Te at 2.59 Å, 2 Ba at 4.08 Å
Cu ×1; neighbours 5 Cu at 2.55–2.82 Å, 3 Te at 2.59 Å, 2 Ba at 4.09 Å
Te ×1; neighbours 4 Cu at 2.59–2.70 Å, 4 Ba at 3.52–3.59 Å
Te ×1; neighbours 4 Cu at 2.60–2.70 Å, 4 Ba at 3.51–3.57 Å
Te ×1; neighbours 3 Cu at 2.63–2.67 Å, 4 Ba at 3.51–3.54 Å
Te ×1; neighbours 4 Cu at 2.65–2.78 Å, 4 Ba at 3.53–3.57 Å
Te ×1; neighbours 4 Cu at 2.62–2.65 Å, 2 Ba at 3.54–3.67 Å
Te ×1; neighbours 6 Cu at 2.66–2.79 Å, 2 Ba at 3.52–3.70 Å
Te ×1; neighbours 6 Cu at 2.59–2.86 Å, 2 Ba at 3.45–3.76 Å
Te ×1; neighbours 6 Cu at 2.59–2.86 Å, 2 Ba at 3.44–3.76 Å
S ×1; neighbours 2 Cu at 2.41 Å, 4 Ba at 3.13–3.15 Å
S ×1; neighbours 2 Cu at 2.35–2.40 Å, 4 Ba at 3.08–3.11 Å
Volume 574.5 Å³ per formula unit, formation energy -2090 kJ/mol

### Li2PrAs2
Space group P-3m1 (No. 164), 5 atoms in the conventional cell
Cell: a = 4.254 Å, c = 6.898 Å
Li ×2; neighbours 4 As at 2.62 Å, 3 Li at 2.99 Å, 3 Pr at 3.57 Å
Pr ×1; neighbours 6 As at 2.97 Å, 6 Li at 3.57 Å, 6 Pr at 4.25 Å
As ×2; neighbours 4 Li at 2.62 Å, 3 Pr at 2.97 Å
Volume 108.1 Å³ per formula unit, formation energy -474 kJ/mol
Same arrangement of atoms: SrCd2Sb2, BaCd2P2, CaAl2Ge2, SrMn2Sb2

### Pr3RuBr3
Space group P2_1/m (No. 11), 14 atoms in the conventional cell
Cell: a = 8.845 Å, b = 4.118 Å, c = 11.715 Å, β = 93.77 °
Pr ×2; neighbours 4 Br at 3.01–3.20 Å
Pr ×2; neighbours 3 Br at 3.17–3.26 Å
Pr ×2; neighbours 5 Br at 3.00–3.18 Å
Ru ×2
Br ×2; neighbours 5 Pr at 3.13–3.26 Å
Br ×2; neighbours 4 Pr at 3.07–3.18 Å
Br ×2; neighbours 3 Pr at 3.00–3.01 Å
Volume 212.9 Å³ per formula unit, formation energy -939 kJ/mol

### Ti2O
Space group P1 (No. 1), 102 atoms in the conventional cell
Cell: a = 10.565 Å, b = 11.137 Å, c = 11.483 Å, α = 90.56 °, β = 92.82 °, γ = 92.85 °
Ti: neighbours 1 to 5 O at 1.92–2.58 Å, 0 to 8 Ti at 2.52–2.90 Å
O: neighbours 4 to 6 Ti at 1.92–2.58 Å
Volume 39.6 Å³ per formula unit, formation energy -478 kJ/mol

### NaBaN
Space group P6_3mc (No. 186), 6 atoms in the conventional cell
Cell: a = 4.109 Å, c = 9.172 Å
Ba ×2; neighbours 3 N at 2.65 Å
Na ×2; neighbours 3 N at 2.55 Å
N ×2; neighbours 3 Na at 2.55 Å, 3 Ba at 2.65 Å
Volume 67.1 Å³ per formula unit, formation energy -33 kJ/mol

### MgDy2Se4
Space group Pca2_1 (No. 29), 56 atoms in the conventional cell
Cell: a = 13.148 Å, b = 7.826 Å, c = 13.255 Å
Dy ×4; neighbours 6 Se at 2.78–2.85 Å
Dy ×4; neighbours 6 Se at 2.77–2.87 Å
Dy ×4; neighbours 7 Se at 2.83–3.09 Å
Dy ×4; neighbours 7 Se at 2.82–3.08 Å
Mg ×4; neighbours 6 Se at 2.65–2.83 Å
Mg ×4; neighbours 6 Se at 2.66–2.78 Å
Se ×4; neighbours 1 Mg at 2.78 Å, 4 Dy at 2.82–2.95 Å
Se ×4; neighbours 1 Mg at 2.81 Å, 4 Dy at 2.85–3.01 Å
Se ×4; neighbours 2 Mg at 2.66–2.78 Å, 3 Dy at 2.81–2.96 Å
Se ×4; neighbours 2 Mg at 2.69–2.83 Å, 3 Dy at 2.85–3.03 Å
Se ×4; neighbours 1 Mg at 2.66 Å, 3 Dy at 2.78–2.83 Å
Se ×4; neighbours 1 Mg at 2.65 Å, 3 Dy at 2.80–2.85 Å
Se ×4; neighbours 2 Mg at 2.78–2.80 Å, 3 Dy at 2.78–3.08 Å
Se ×4; neighbours 2 Mg at 2.76–2.81 Å, 3 Dy at 2.77–3.09 Å
Volume 170.5 Å³ per formula unit, formation energy -1333 kJ/mol

### NiS2
Space group Pbcn (No. 60), 12 atoms in the conventional cell
Cell: a = 4.541 Å, b = 6.540 Å, c = 6.284 Å
Ni ×4; neighbours 6 S at 2.34–2.44 Å
S ×8; neighbours 1 S at 2.10 Å, 3 Ni at 2.34–2.44 Å
Volume 46.7 Å³ per formula unit, formation energy -88 kJ/mol

---

Relaxed crystal structures (±0.05 eV per atom)

### LiFeP2O7
Space group P2_1/c (No. 14), 44 atoms in the conventional cell
Cell: a = 5.060 Å, b = 13.761 Å, c = 10.602 Å, β = 114.73 °
Li ×4; neighbours 4 O at 1.81–2.00 Å
Fe ×4; neighbours 5 O at 1.88–2.02 Å
P ×4; neighbours 4 O at 1.46–1.63 Å
P ×4; neighbours 4 O at 1.51–1.59 Å
O ×4; neighbours 1 P at 1.52 Å, 1 Fe at 1.98 Å, 1 Li at 1.99 Å
O ×4; neighbours 1 P at 1.51 Å, 1 Fe at 1.88 Å
O ×4; neighbours 1 P at 1.53 Å, 1 Fe at 1.88 Å
O ×4; neighbours 2 P at 1.59–1.63 Å
O ×4; neighbours 1 P at 1.55 Å, 1 Li at 1.97 Å, 1 Fe at 1.98 Å
O ×4; neighbours 1 P at 1.46 Å, 1 Li at 1.81 Å
O ×4; neighbours 1 P at 1.52 Å, 1 Li at 2.00 Å, 1 Fe at 2.02 Å
Volume 167.6 Å³ per formula unit, formation energy -25.80 eV per formula unit

### Ba6Ti2Nb10Si8O51
Space group P1 (No. 1), 77 atoms in the conventional cell
Cell: a = 8.924 Å, b = 11.872 Å, c = 11.872 Å, α = 82.76 °, β = 67.96 °, γ = 68.02 °
Ba: neighbours 12 to 13 O at 2.79–3.41 Å
Ti: neighbours 5 O at 1.72–1.98 Å
Nb: neighbours 6 O at 1.78–2.21 Å
Si: neighbours 4 O at 1.60–1.63 Å
O: neighbours 0 to 2 Si at 1.60–1.63 Å, 0 to 1 Ti at 1.72–1.98 Å, 0 to 3 Ba at 2.79–3.41 Å, 0 to 2 Nb at 1.78–2.21 Å
Volume 1081.0 Å³ per formula unit, formation energy -243.57 eV per formula unit

### CrH36B6C8O2
Space group P2_1/c (No. 14), 106 atoms in the conventional cell
Cell: a = 6.938 Å, b = 16.635 Å, c = 7.855 Å, β = 110.16 °
Cr ×2; neighbours 4 H at 1.98–1.99 Å, 2 O at 2.05 Å, 4 B at 2.54–2.57 Å
B ×4; neighbours 3 H at 1.19–1.26 Å, 2 B at 1.78 Å, 1 Cr at 2.57 Å
B ×4; neighbours 3 H at 1.19–1.25 Å, 2 B at 1.78–1.80 Å, 1 Cr at 2.54 Å
B ×4; neighbours 2 H at 1.20 Å, 2 B at 1.80 Å
H ×4; neighbours 1 B at 1.22 Å, 1 Cr at 1.99 Å
H ×4; neighbours 1 B at 1.19 Å
H ×4; neighbours 1 B at 1.26 Å
H ×4; neighbours 1 B at 1.23 Å, 1 Cr at 1.98 Å
H ×4; neighbours 1 B at 1.19 Å
H ×4; neighbours 1 B at 1.25 Å
H ×4; neighbours 1 B at 1.20 Å
H ×4; neighbours 1 B at 1.20 Å
H ×4; neighbours 1 C at 1.09 Å
H ×4; neighbours 1 C at 1.09 Å
H ×4; neighbours 1 C at 1.09 Å
H ×4; neighbours 1 C at 1.09 Å
H ×4; neighbours 1 C at 1.09 Å
H ×4; neighbours 1 C at 1.09 Å
H ×4; neighbours 1 C at 1.09 Å
H ×4; neighbours 1 C at 1.09 Å
H ×4; neighbours 1 C at 1.09 Å
H ×4; neighbours 1 C at 1.09 Å
C ×4; neighbours 2 H at 1.09 Å, 1 O at 1.45 Å, 1 C at 1.51 Å
C ×4; neighbours 3 H at 1.09 Å, 1 C at 1.51 Å
C ×4; neighbours 2 H at 1.09 Å, 1 O at 1.46 Å, 1 C at 1.51 Å
C ×4; neighbours 3 H at 1.09 Å, 1 C at 1.51 Å
O ×4; neighbours 2 C at 1.45 Å, 1 Cr at 2.05 Å
Volume 425.5 Å³ per formula unit, formation energy -9.85 eV per formula unit

### Tb2CoSi2
Space group C2/m (No. 12), 20 atoms in the conventional cell
Cell: a = 10.460 Å, b = 4.127 Å, c = 9.973 Å, β = 119.20 °
Tb ×4; neighbours 7 Si at 2.87–3.29 Å, 4 Co at 2.93–3.13 Å, 7 Tb at 3.46–4.13 Å
Tb ×4; neighbours 6 Si at 2.87–3.14 Å, 2 Co at 3.29 Å, 9 Tb at 3.43–4.13 Å
Co ×4; neighbours 4 Si at 2.35–2.52 Å, 6 Tb at 2.93–3.29 Å, 2 Co at 3.02 Å
Si ×4; neighbours 3 Co at 2.35 Å, 6 Tb at 2.87–3.29 Å
Si ×4; neighbours 1 Co at 2.52 Å, 1 Si at 2.53 Å, 7 Tb at 2.87–3.14 Å
Volume 94.0 Å³ per formula unit, formation energy -3.97 eV per formula unit

### SiO2
Space group Im-3m (No. 229), 144 atoms in the conventional cell
Cell: a = 14.852 Å
Si ×48; neighbours 4 O at 1.60 Å
O ×48; neighbours 2 Si at 1.60 Å
O ×48; neighbours 2 Si at 1.61 Å
Volume 68.3 Å³ per formula unit, formation energy -9.44 eV per formula unit

### NiS
Space group R3m (No. 160), 18 atoms in the conventional cell
Cell: a = 9.571 Å, c = 3.138 Å
Ni ×9; neighbours 5 S at 2.26–2.35 Å
S ×9; neighbours 5 Ni at 2.26–2.35 Å
Volume 27.7 Å³ per formula unit, formation energy -0.95 eV per formula unit

### KAcTe2
Space group Fm-3m (No. 225), 16 atoms in the conventional cell
Cell: a = 8.093 Å
K ×4; neighbours 8 Te at 3.50 Å, 6 Ac at 4.05 Å
Ac ×4; neighbours 8 Te at 3.50 Å, 6 K at 4.05 Å
Te ×8; neighbours 4 Ac at 3.50 Å, 4 K at 3.50 Å
Volume 132.5 Å³ per formula unit, formation energy -6.17 eV per formula unit

### Ag7NbS6
Space group Pc (No. 7), 28 atoms in the conventional cell
Cell: a = 7.324 Å, b = 7.391 Å, c = 12.687 Å, β = 124.67 °
Nb ×2; neighbours 4 S at 2.29–2.33 Å
Ag ×2; neighbours 4 S at 2.47–2.95 Å
Ag ×2; neighbours 4 S at 2.54–2.64 Å
Ag ×2; neighbours 4 S at 2.48–3.06 Å
Ag ×2; neighbours 3 S at 2.47–2.60 Å
Ag ×2; neighbours 4 S at 2.53–3.17 Å
Ag ×2; neighbours 4 S at 2.52–2.80 Å
Ag ×2; neighbours 3 S at 2.48–2.57 Å
S ×2; neighbours 7 Ag at 2.48–3.06 Å
S ×2; neighbours 6 Ag at 2.47–3.17 Å
S ×2; neighbours 1 Nb at 2.33 Å, 4 Ag at 2.51–2.83 Å
S ×2; neighbours 1 Nb at 2.29 Å, 3 Ag at 2.47–2.63 Å
S ×2; neighbours 1 Nb at 2.31 Å, 3 Ag at 2.51–2.80 Å
S ×2; neighbours 1 Nb at 2.32 Å, 3 Ag at 2.54–2.57 Å
Volume 282.4 Å³ per formula unit, formation energy -4.45 eV per formula unit